# Crystal structure (computed, ±3 kJ/mol per atom)

### Na11Co13O26
Space group P6_3/m (No. 176), 100 atoms in the conventional cell
Cell: a = 10.245 Å, c = 10.591 Å
Na ×6 at 0.4250 0.0239 0.7500; neighbours 6 O at 2.29–2.39 Å
Na ×6 at 0.7976 0.2741 0.2500; neighbours 6 O at 2.29–2.39 Å
Na ×6 at 0.6591 0.7551 0.2500; neighbours 6 O at 2.25–2.38 Å
Na ×2 at 0.0000 0.0000 0.2500; neighbours 6 O at 2.35 Å
Na ×2 at 0.6667 0.3333 0.7500; neighbours 6 O at 2.32 Å
Co ×12 at 0.6152 0.1537 0.9990; neighbours 6 O at 1.90–1.93 Å
Co ×12 at 0.6932 0.9232 0.0000; neighbours 6 O at 1.90–1.93 Å
Co ×2 at 0.0000 0.0000 0.0000; neighbours 6 O at 1.90 Å
O ×12 at 0.4862 0.2054 0.9048; neighbours 3 Co at 1.92 Å, 3 Na at 2.32–2.38 Å
O ×12 at 0.5636 0.9741 0.9051; neighbours 3 Co at 1.92 Å, 3 Na at 2.32–2.39 Å
O ×12 at 0.8214 0.8724 0.4091; neighbours 3 Co at 1.90 Å, 2 Na at 2.25–2.35 Å
O ×12 at 0.6405 0.7431 0.9090; neighbours 3 Co at 1.90 Å, 2 Na at 2.29 Å
O ×4 at 0.6667 0.3333 0.4058; neighbours 3 Co at 1.93 Å, 3 Na at 2.39 Å
Volume 481.4 Å³ per formula unit, formation energy -7469 kJ/mol